## Polymorphs of Sr2CrSbO6 (computed, machine-learned potential, ±1.5 kcal/mol)

a) Fm-3m, 120.6 Å³ per formula unit, relative energy 1.8 kcal/mol; a = 7.844 Å
   Sr (0.250, 0.250, 0.750): 12 O at 2.77 Å
   Cr (0.500, 0.500, 0.500): 6 O at 1.97 Å
   Sb (0.000, 0.000, 0.000): 6 O at 1.95 Å
   O (0.751, 0.000, 0.000): 1 Sb at 1.95 Å, 1 Cr at 1.97 Å, 4 Sr at 2.77 Å

b) C2/m, 120.4 Å³ per formula unit, relative energy 0.0 kcal/mol; a = 9.594 Å, b = 5.533 Å, c = 5.576 Å, β = 125.5 °
   Sr (0.750, 0.000, 0.247): 12 O at 2.52–3.06 Å
   Cr (0.500, 0.500, 0.000): 6 O at 1.98 Å
   Sb (0.500, 0.000, 0.500): 6 O at 1.96 Å
   O (0.751, 0.500, 0.302): 1 Sb at 1.96 Å, 1 Cr at 1.98 Å, 4 Sr at 2.52–3.06 Å
   O (0.473, 0.751, 0.225): 1 Sb at 1.96 Å, 1 Cr at 1.99 Å, 4 Sr at 2.62–2.93 Å

c) I4/m, 120.4 Å³ per formula unit, relative energy 0.1 kcal/mol; a = 5.515 Å, c = 7.915 Å
   Sr (0.000, 0.500, 0.250): 12 O at 2.59–2.98 Å
   Cr (0.500, 0.500, 0.500): 6 O at 1.98 Å
   Sb (0.000, 0.000, 0.500): 6 O at 1.96 Å
   O (0.500, 0.500, 0.249): 1 Sb at 1.97 Å, 1 Cr at 1.99 Å, 4 Sr at 2.76 Å
   O (0.788, 0.715, 0.500): 1 Sb at 1.96 Å, 1 Cr at 1.98 Å, 4 Sr at 2.59–2.98 Å


## Polymorphs of Li2Cr3SbO8 (±2 kcal/mol)

1) R-3m, 145.9 Å³ per formula unit, energy above the lowest 4.2 kcal/mol; a = 5.860 Å, c = 14.721 Å
   Li (0.000, 0.000, 0.869): 4 O at 1.98 Å
   Cr (0.833, 0.667, 0.667): 6 O at 1.97–2.01 Å
   Sb (0.667, 0.333, 0.833): 6 O at 1.99 Å
   O (0.000, 0.000, 0.735): 3 Cr at 1.97 Å, 1 Li at 1.98 Å
   O (0.364, 0.182, 0.919): 1 Sb at 1.99 Å, 1 Li at 1.99 Å, 2 Cr at 2.01 Å
2) P4_332, 145.8 Å³ per formula unit, energy above the lowest 2.0 kcal/mol; a = 8.355 Å
   Li (0.998, 0.998, 0.998): 4 O at 1.94–2.00 Å
   Cr (0.119, 0.131, 0.625): 6 O at 1.95–2.03 Å
   Sb (0.125, 0.875, 0.375): 6 O at 1.99 Å
   O (0.112, 0.112, 0.386): 1 Sb at 1.99 Å, 1 Li at 2.00 Å, 2 Cr at 2.00–2.03 Å
   O (0.114, 0.614, 0.886): 1 Li at 1.94 Å, 3 Cr at 1.95 Å
3) P6_3mc, 139.0 Å³ per formula unit, energy above the lowest 0.0 kcal/mol; a = 5.822 Å, c = 9.468 Å
   Li (0.333, 0.667, 0.403): 4 O at 1.92–1.95 Å
   Li (0.000, 0.000, 0.491): 4 O at 1.75–1.94 Å
   Cr (0.659, 0.829, 0.714): 6 O at 1.93–2.03 Å
   Sb (0.333, 0.667, 0.988): 6 O at 1.97–2.03 Å
   O (0.333, 0.667, 0.606): 1 Li at 1.92 Å, 3 Cr at 1.93 Å
   O (0.000, 0.000, 0.806): 1 Li at 1.75 Å, 3 Cr at 1.93 Å
   O (0.166, 0.834, 0.096): 1 Li at 1.94 Å, 1 Sb at 1.97 Å, 2 Cr at 2.03 Å
   O (0.036, 0.518, 0.843): 1 Li at 1.95 Å, 2 Cr at 2.00 Å, 1 Sb at 2.03 Å


## Crystal structure (±0.03 eV per atom)

### Li4Ni2Cr3Sb3O16
Space group Cm (No. 8), 56 atoms in the conventional cell
Cell: a = 10.325 Å, b = 5.975 Å, c = 9.586 Å, β = 91.07 °
Li ×2 at 0.1707 0.5000 0.0967; neighbours 4 O at 1.93–2.03 Å
Li ×2 at 0.5104 0.5000 0.9942; neighbours 4 O at 1.78–1.92 Å
Li ×2 at 0.5236 0.5000 0.5112; neighbours 4 O at 1.72–2.11 Å
Li ×2 at 0.8330 0.5000 0.6338; neighbours 4 O at 1.89–2.28 Å
Cr ×4 at 0.0813 0.7460 0.7852; neighbours 6 O at 1.97–2.03 Å
Cr ×2 at 0.6697 0.5000 0.2820; neighbours 6 O at 1.98–2.01 Å
Ni ×2 at 0.1544 0.5000 0.5238; neighbours 6 O at 2.02–2.35 Å
Ni ×2 at 0.8270 0.5000 0.9920; neighbours 6 O at 1.97–2.33 Å
Sb ×2 at 0.3278 0.5000 0.7851; neighbours 6 O at 1.97–1.99 Å
Sb ×4 at 0.9163 0.7477 0.2846; neighbours 6 O at 1.94–2.02 Å
O ×4 at 0.0782 0.7630 0.3926; neighbours 1 Li at 1.91 Å, 1 Sb at 1.95 Å, 1 Cr at 2.01 Å, 1 Ni at 2.15 Å
O ×2 at 0.0139 0.5000 0.6675; neighbours 1 Li at 1.89 Å, 2 Cr at 1.97 Å, 1 Ni at 2.02 Å
O ×2 at 0.1668 0.5000 0.8953; neighbours 1 Li at 1.93 Å, 1 Sb at 1.99 Å, 2 Cr at 2.00 Å
O ×2 at 0.4943 0.5000 0.6874; neighbours 1 Li at 1.72 Å, 1 Sb at 1.97 Å, 2 Cr at 1.99 Å
O ×2 at 0.4994 0.5000 0.1795; neighbours 1 Li at 1.78 Å, 1 Cr at 2.00 Å, 2 Sb at 2.01 Å
O ×4 at 0.2382 0.7233 0.6640; neighbours 1 Li at 1.95 Å, 1 Sb at 1.99 Å, 1 Cr at 2.02 Å, 1 Ni at 2.07 Å
O ×2 at 0.6580 0.5000 0.8941; neighbours 1 Li at 1.82 Å, 1 Ni at 1.97 Å, 2 Cr at 2.00 Å
O ×2 at 0.3469 0.5000 0.3971; neighbours 2 Sb at 1.99 Å, 1 Li at 2.11 Å, 1 Ni at 2.35 Å
O ×4 at 0.7602 0.7274 0.1692; neighbours 1 Sb at 1.94 Å, 1 Cr at 1.98 Å, 1 Li at 1.99 Å, 1 Ni at 2.29 Å
O ×2 at 0.8354 0.5000 0.3963; neighbours 1 Cr at 2.01 Å, 2 Sb at 2.02 Å, 1 Li at 2.28 Å
O ×4 at 0.9175 0.7650 0.8987; neighbours 1 Li at 1.92 Å, 1 Sb at 1.99 Å, 1 Cr at 2.03 Å, 1 Ni at 2.05 Å
O ×2 at 0.9861 0.5000 0.1675; neighbours 2 Sb at 2.00 Å, 1 Li at 2.03 Å, 1 Ni at 2.33 Å
Volume 295.6 Å³ per formula unit, formation energy -53.98 eV per formula unit


## Crystal structures (±5 kJ/mol per atom)

### Li4Ni3Cr2Sb3O16
Space group P1 (No. 1), 28 atoms in the conventional cell
Cell: a = 5.930 Å, b = 5.961 Å, c = 9.340 Å, α = 91.42 °, β = 90.61 °, γ = 119.78 °
Li ×1 at 0.6509 0.3143 0.8721; neighbours 4 O at 1.86–2.10 Å
Li ×1 at 0.8947 0.8010 0.9604; neighbours 5 O at 1.80–2.45 Å
Li ×1 at 0.9983 0.9861 0.5047; neighbours 4 O at 1.77–1.97 Å
Li ×1 at 0.3323 0.6644 0.4049; neighbours 4 O at 1.92–2.08 Å
Cr ×1 at 0.6850 0.3545 0.4957; neighbours 6 O at 1.91–2.17 Å
Cr ×1 at 0.3417 0.6940 0.9802; neighbours 6 O at 1.91–2.18 Å
Ni ×1 at 0.8348 0.6714 0.2213; neighbours 6 O at 2.00–2.11 Å
Ni ×1 at 0.6668 0.8429 0.7134; neighbours 6 O at 2.01–2.12 Å
Ni ×1 at 0.1698 0.8332 0.7142; neighbours 6 O at 1.89–2.17 Å
Sb ×1 at 0.8389 0.1798 0.2088; neighbours 6 O at 1.94–2.03 Å
Sb ×1 at 0.3399 0.1787 0.2094; neighbours 6 O at 1.95–2.03 Å
Sb ×1 at 0.1771 0.3457 0.7188; neighbours 6 O at 1.96–2.02 Å
O ×1 at 0.8504 0.1807 0.5991; neighbours 1 Li at 1.97 Å, 1 Sb at 1.99 Å, 1 Cr at 2.00 Å, 1 Ni at 2.08 Å
O ×1 at 0.5230 0.0422 0.3349; neighbours 2 Sb at 2.03 Å, 1 Li at 2.08 Å, 1 Cr at 2.17 Å
O ×1 at 0.6637 0.3328 0.0966; neighbours 2 Sb at 1.99 Å, 1 Ni at 2.07 Å, 1 Li at 2.10 Å
O ×1 at 0.0128 0.0237 0.3166; neighbours 1 Li at 1.77 Å, 2 Sb at 1.98 Å, 1 Ni at 2.00 Å
O ×1 at 0.0229 0.0123 0.8128; neighbours 1 Li at 1.80 Å, 2 Ni at 1.91–2.03 Å, 1 Sb at 1.96 Å
O ×1 at 0.3440 0.1909 0.5991; neighbours 1 Li at 1.97 Å, 1 Sb at 1.99 Å, 1 Cr at 2.03 Å, 1 Ni at 2.17 Å
O ×1 at 0.9653 0.4765 0.3427; neighbours 1 Sb at 1.95 Å, 1 Li at 1.96 Å, 1 Ni at 2.04 Å, 1 Cr at 2.06 Å
O ×1 at 0.5158 0.4777 0.3434; neighbours 1 Sb at 1.96 Å, 1 Li at 1.98 Å, 1 Ni at 2.04 Å, 1 Cr at 2.08 Å
O ×1 at 0.1721 0.3466 0.1057; neighbours 2 Sb at 1.99 Å, 1 Cr at 2.18 Å
O ×1 at 0.8542 0.6799 0.5987; neighbours 1 Li at 1.84 Å, 1 Cr at 1.91 Å, 2 Ni at 1.93–2.09 Å
O ×1 at 0.4870 0.5291 0.8527; neighbours 2 Li at 1.96–2.34 Å, 1 Cr at 1.98 Å, 1 Sb at 2.01 Å, 1 Ni at 2.12 Å
O ×1 at 0.0326 0.5116 0.8523; neighbours 1 Cr at 1.97 Å, 2 Li at 1.98–2.45 Å, 1 Sb at 2.02 Å, 1 Ni at 2.14 Å
O ×1 at 0.3188 0.6654 0.6100; neighbours 2 Ni at 1.89–2.01 Å, 1 Li at 1.92 Å, 1 Sb at 1.97 Å
O ×1 at 0.6803 0.8565 0.0973; neighbours 1 Sb at 1.94 Å, 1 Li at 1.95 Å, 1 Cr at 2.03 Å, 1 Ni at 2.11 Å
O ×1 at 0.4597 0.9579 0.8424; neighbours 1 Li at 1.86 Å, 2 Ni at 1.89–2.06 Å, 1 Cr at 1.91 Å
O ×1 at 0.1681 0.8520 0.0998; neighbours 1 Sb at 1.95 Å, 1 Li at 1.97 Å, 1 Cr at 2.03 Å, 1 Ni at 2.09 Å
Volume 286.3 Å³ per formula unit, formation energy -4937 kJ/mol

### LiFe2F9
Space group P1 (No. 1), 24 atoms in the conventional cell
Cell: a = 7.013 Å, b = 7.042 Å, c = 7.812 Å, α = 93.17 °, β = 113.34 °, γ = 116.70 °
Li ×1 at 0.0239 0.1343 0.7581; neighbours 4 F at 1.88–1.94 Å
Li ×1 at 0.2908 0.8167 0.1757; neighbours 6 F at 2.03–2.19 Å
Fe ×1 at 0.8835 0.8705 0.3233; neighbours 6 F at 1.73–1.95 Å
Fe ×1 at 0.5510 0.8979 0.8428; neighbours 6 F at 1.70–2.05 Å
Fe ×1 at 0.7014 0.3585 0.7803; neighbours 6 F at 1.71–2.07 Å
Fe ×1 at 0.3712 0.3548 0.2867; neighbours 6 F at 1.73–1.93 Å
F ×1 at 0.7397 0.8953 0.7489; neighbours 1 Fe at 1.75 Å, 1 Li at 1.92 Å
F ×1 at 0.1006 0.1694 0.3282; neighbours 2 Fe at 1.93–1.95 Å
F ×1 at 0.0264 0.9417 0.5800; neighbours 1 Fe at 1.77 Å, 1 Li at 1.90 Å
F ×1 at 0.7250 0.8069 0.0567; neighbours 2 Fe at 1.84–1.97 Å
F ×1 at 0.2994 0.5608 0.2888; neighbours 1 Fe at 1.74 Å, 1 Li at 2.06 Å
F ×1 at 0.8847 0.3213 0.6971; neighbours 1 Fe at 1.76 Å, 1 Li at 1.94 Å
F ×1 at 0.3231 0.6418 0.6892; neighbours 1 Fe at 1.70 Å
F ×1 at 0.4674 0.0683 0.6484; neighbours 2 Fe at 1.83–2.05 Å
F ×1 at 0.6816 0.9456 0.3305; neighbours 1 Fe at 1.74 Å, 1 Li at 2.19 Å
F ×1 at 0.4402 0.1474 0.2840; neighbours 1 Fe at 1.73 Å, 1 Li at 2.03 Å
F ×1 at 0.9479 0.6153 0.9380; neighbours 1 Fe at 1.74 Å, 1 Li at 2.09 Å
F ×1 at 0.7757 0.1889 0.9807; neighbours 2 Fe at 1.83–2.07 Å
F ×1 at 0.0800 0.7924 0.3093; neighbours 1 Fe at 1.73 Å, 1 Li at 2.08 Å
F ×1 at 0.5614 0.4540 0.5570; neighbours 2 Fe at 1.87–1.96 Å
F ×1 at 0.3748 0.9032 0.9482; neighbours 1 Fe at 1.75 Å, 1 Li at 2.12 Å
F ×1 at 0.6662 0.5622 0.2868; neighbours 2 Fe at 1.92 Å
F ×1 at 0.2095 0.2625 0.0290; neighbours 1 Fe at 1.77 Å, 1 Li at 1.88 Å
F ×1 at 0.5153 0.3787 0.8612; neighbours 1 Fe at 1.71 Å
Volume 151.7 Å³ per formula unit, formation energy -2484 kJ/mol

### Li2Mn2C3O9
Space group C2 (No. 5), 32 atoms in the conventional cell
Cell: a = 10.032 Å, b = 6.891 Å, c = 4.705 Å, β = 90.68 °
Li ×2 at 0.0000 0.0809 0.5000; neighbours 6 O at 2.01–2.46 Å
Li ×2 at 0.0000 0.4348 0.0000; neighbours 6 O at 2.08–2.16 Å
Mn ×4 at 0.2908 0.5894 0.9855; neighbours 6 O at 2.13–2.41 Å
C ×2 at 0.0000 0.7875 0.0000; neighbours 3 O at 1.27–1.31 Å
C ×4 at 0.1946 0.3738 0.4854; neighbours 3 O at 1.27–1.30 Å
O ×2 at 0.0000 0.9778 0.0000; neighbours 1 C at 1.31 Å, 2 Mn at 2.24 Å, 2 Li at 2.46 Å
O ×4 at 0.2994 0.4559 0.3940; neighbours 1 C at 1.27 Å, 1 Mn at 2.13 Å, 1 Li at 2.24 Å
O ×4 at 0.0993 0.6951 0.1021; neighbours 1 C at 1.27 Å, 1 Li at 2.10 Å, 1 Mn at 2.13 Å
O ×4 at 0.1658 0.3833 0.7512; neighbours 1 C at 1.29 Å, 1 Li at 2.08 Å, 2 Mn at 2.18–2.41 Å
O ×4 at 0.8826 0.2790 0.6881; neighbours 1 C at 1.30 Å, 2 Li at 2.01–2.16 Å, 1 Mn at 2.13 Å
Volume 162.6 Å³ per formula unit, formation energy -2942 kJ/mol

### Gd5Pb3
Space group P6_3/mcm (No. 193), 16 atoms in the conventional cell
Cell: a = 9.060 Å, c = 6.565 Å
Gd ×4 at 0.3333 0.6667 0.5000; neighbours 6 Pb at 3.24 Å, 8 Gd at 3.28–3.87 Å
Gd ×6 at 0.7583 0.0000 0.2500; neighbours 5 Pb at 3.11–3.56 Å, 10 Gd at 3.79–3.95 Å
Pb ×6 at 0.3932 0.0000 0.2500; neighbours 9 Gd at 3.11–3.56 Å
Volume 233.3 Å³ per formula unit, formation energy -574 kJ/mol


## Polymorphs of CrSb2O6 (±7 meV/atom)

A) P4_2/mnm, 102.9 Å³ per formula unit, relative energy 0 meV/atom
   Cr: 6 O at 2.01 Å
   Sb: 6 O at 2.03 Å
   O: 1 Cr at 2.01 Å, 2 Sb at 2.03 Å
   O: 1 Cr at 2.02 Å, 2 Sb at 2.03 Å

B) C2/m, 106.5 Å³ per formula unit, relative energy 57 meV/atom
   Cr: 6 O at 2.09–2.29 Å
   Sb: 6 O at 1.97–1.99 Å
   O: 2 Sb at 1.97 Å, 1 Cr at 2.29 Å
   O: 2 Sb at 1.99 Å, 1 Cr at 2.09 Å


## Mn2RCuSb2, R = Ni, Pd and Pt, space group R3m (No. 160) (±1.2 kcal/mol per atom)

compound    a (Å)  c (Å)   energy of formation (kcal/mol)
Mn2NiCuSb2  4.237  20.771  -35
Mn2PdCuSb2  4.336  21.296  -43
Mn2PtCuSb2  4.347  21.229  -47


## Polymorphs of Cu13Si2Sb2O28 (±30 kJ/mol)

1) P-1, 484.1 Å³ per formula unit, relative energy 49.6 kJ/mol; a = 5.187 Å, b = 8.079 Å, c = 11.857 Å, α = 88.5 °, β = 79.9 °, γ = 81.8 °
   Cu: 4 to 6 O at 1.79–2.46 Å
   Si: 4 O at 1.62–1.65 Å
   Sb: 6 O at 1.96–2.07 Å
   O: 0 to 3 Cu at 1.79–2.46 Å, 0 to 1 O at 1.22 Å, 0 to 1 Si at 1.62–1.65 Å, 0 to 1 Sb at 1.96–2.07 Å
2) P-1, 485.5 Å³ per formula unit, relative energy 0.0 kJ/mol; a = 5.432 Å, b = 8.221 Å, c = 11.228 Å, α = 86.8 °, β = 79.5 °, γ = 80.1 °
   Cu: 4 to 6 O at 1.78–2.46 Å
   Si: 4 O at 1.60–1.67 Å
   Sb: 6 O at 1.95–2.06 Å
   O: 0 to 3 Cu at 1.78–2.46 Å, 0 to 1 O at 1.23 Å, 0 to 1 Si at 1.60–1.67 Å, 0 to 1 Sb at 1.95–2.06 Å